## Polymorphs of Li7MnAs4 (computed, ±8 kJ/mol)

1) P-42m, 224.4 Å³ per formula unit, energy above the lowest 94.7 kJ/mol; a = 6.116 Å, c = 5.999 Å
   Li (0.000, 0.000, 0.780): 2 As at 2.42 Å, 1 Li at 2.64 Å
   Li (0.500, 0.000, 0.500): 4 As at 2.71 Å, 4 Li at 3.00–3.06 Å
   Li (0.500, 0.000, 0.000): 4 As at 2.58 Å, 2 Li at 3.00 Å, 2 Mn at 3.06 Å
   Li (0.500, 0.500, 0.500): 4 As at 2.50 Å, 2 Mn at 3.00 Å, 4 Li at 3.06 Å
   Mn (0.500, 0.500, 0.000): 4 As at 2.35 Å, 6 Li at 3.00–3.06 Å
   As (0.720, 0.280, 0.770): 1 Mn at 2.35 Å, 6 Li at 2.42–2.71 Å

2) P4_2/nmc, 210.0 Å³ per formula unit, energy above the lowest 0.0 kJ/mol; a = 8.368 Å, c = 6.000 Å; origin choice 2
   Li (0.750, 0.750, 0.789): 4 As at 2.66–2.69 Å, 6 Li at 2.97–3.00 Å
   Li (0.012, 0.512, 0.750): 4 As at 2.55–2.62 Å, 5 Li at 2.82–3.01 Å, 1 Mn at 3.10 Å
   Li (0.250, 0.750, 0.750): 4 As at 2.61 Å, 4 Li at 2.82 Å, 2 Mn at 3.00 Å
   Mn (0.750, 0.250, 0.750): 4 As at 2.36 Å, 6 Li at 3.00–3.10 Å
   As (0.986, 0.250, 0.966): 1 Mn at 2.36 Å, 7 Li at 2.55–2.69 Å

## Average voltages against Na, lowest structures at 0 K (±0.13 V)

| composition without Na | step | Na per unit of it | voltage against Na metal (V) |
| --- | --- | --- | --- |
| MnAsO4 | MnAsO4 to NaMnAsO4 | 0 to 1 | 3.47 |

## Polymorphs of MnAs (±1.3 kJ/mol)

1) F-43m, 46.9 Å³ per formula unit, energy above the lowest 66.4 kJ/mol; a = 5.726 Å
   Mn (0.750, 0.250, 0.750): 4 As at 2.48 Å
   As (0.500, 0.500, 0.500): 4 Mn at 2.48 Å

2) P6_3/mmc, 33.8 Å³ per formula unit, energy above the lowest 0.0 kJ/mol; a = 3.717 Å, c = 5.642 Å
   Mn (0.000, 0.000, 0.000): 6 As at 2.57 Å, 8 Mn at 2.82–3.72 Å
   As (0.667, 0.333, 0.750): 6 Mn at 2.57 Å

## Crystal structures (±0.05 eV per atom)

### LiMnAs
Space group P4/nmm (No. 129), 6 atoms in the conventional cell, origin choice 2
Cell: a = 4.248 Å, c = 6.125 Å
Li ×2 at 0.7500 0.2500 0.5000; neighbours 4 As at 2.64 Å, 4 Li at 3.00 Å, 2 Mn at 3.06 Å
Mn ×2 at 0.7500 0.2500 0.0000; neighbours 4 As at 2.59 Å, 4 Mn at 3.00 Å, 2 Li at 3.06 Å
As ×2 at 0.2500 0.2500 0.7570; neighbours 4 Mn at 2.59 Å, 4 Li at 2.64 Å
Volume 55.3 Å³ per formula unit, formation energy −1.96 eV per formula unit

---

### BaSb2S4
Space group P2_1/c (No. 14), 56 atoms in the conventional cell
Cell: a = 8.924 Å, b = 8.116 Å, c = 20.424 Å, β = 101.33 °
Ba ×4 at 0.4802 0.4460 0.7012; neighbours 9 S at 3.10–4.08 Å
Ba ×4 at 0.9764 0.0433 0.1912; neighbours 9 S at 3.23–3.55 Å
Sb ×4 at 0.1528 0.4996 0.1138; neighbours 4 S at 2.42–2.80 Å
Sb ×4 at 0.5783 0.2041 0.9704; neighbours 4 S at 2.49–2.68 Å
Sb ×4 at 0.1437 0.1565 0.9960; neighbours 3 S at 2.40–2.54 Å
Sb ×4 at 0.6968 0.4762 0.1241; neighbours 3 S at 2.45 Å
S ×4 at 0.3438 0.3485 0.0383; neighbours 2 Sb at 2.40–2.80 Å, 1 Ba at 4.08 Å
S ×4 at 0.5014 0.6633 0.1518; neighbours 2 Sb at 2.46–2.68 Å, 2 Ba at 3.10–3.34 Å
S ×4 at 0.2565 0.8241 0.2703; neighbours 1 Sb at 2.45 Å, 4 Ba at 3.18–3.28 Å
S ×4 at 0.0784 0.1544 0.3458; neighbours 2 Sb at 2.45–2.68 Å, 2 Ba at 3.24–3.26 Å
S ×4 at 0.7691 0.8454 0.2839; neighbours 1 Sb at 2.42 Å, 4 Ba at 3.26–3.31 Å
S ×4 at 0.3706 0.0060 0.9261; neighbours 2 Sb at 2.49–2.68 Å, 2 Ba at 3.18–3.55 Å
S ×4 at 0.9602 0.2067 0.5601; neighbours 2 Sb at 2.49–2.54 Å, 1 Ba at 3.34 Å
S ×4 at 0.7795 0.4415 0.4160; neighbours 2 Sb at 2.50–2.58 Å, 2 Ba at 3.12–3.48 Å
Volume 181.3 Å³ per formula unit, formation energy −7.02 eV per formula unit

---

### Na2Ca4ZrNbSi4O17F
Space group P2_1 (No. 4), 60 atoms in the conventional cell
Cell: a = 7.272 Å, b = 10.222 Å, c = 10.803 Å, β = 108.95 °
Na ×2 at 0.8116 0.0669 0.3781; neighbours 1 F at 2.19 Å, 7 O at 2.27–2.96 Å
Na ×2 at 0.9475 0.9176 0.1323; neighbours 1 F at 2.27 Å, 7 O at 2.43–2.98 Å
Ca ×2 at 0.8009 0.6827 0.3467; neighbours 1 F at 2.28 Å, 5 O at 2.29–2.57 Å
Ca ×2 at 0.4470 0.9106 0.1333; neighbours 1 F at 2.24 Å, 6 O at 2.28–2.64 Å
Ca ×2 at 0.7005 0.1800 0.6455; neighbours 6 O at 2.29–2.46 Å
Ca ×2 at 0.9474 0.2993 0.1518; neighbours 8 O at 2.28–2.89 Å
Zr ×2 at 0.5533 0.7910 0.8416; neighbours 6 O at 2.05–2.16 Å
Nb ×2 at 0.3034 0.0526 0.3656; neighbours 6 O at 1.82–2.26 Å
Si ×2 at 0.3033 0.3740 0.4210; neighbours 4 O at 1.61–1.64 Å
Si ×2 at 0.8646 0.3645 0.4275; neighbours 4 O at 1.59–1.64 Å
Si ×2 at 0.9356 0.6130 0.0603; neighbours 4 O at 1.60–1.66 Å
Si ×2 at 0.3757 0.6133 0.0666; neighbours 4 O at 1.60–1.64 Å
O ×2 at 0.1386 0.6240 0.0226; neighbours 2 Si at 1.64–1.66 Å, 1 Ca at 2.53 Å, 1 Na at 2.64 Å
O ×2 at 0.9209 0.8994 0.5834; neighbours 2 Si at 1.64 Å, 1 Na at 2.71 Å, 1 Ca at 2.89 Å
O ×2 at 0.7264 0.3933 0.7141; neighbours 1 Nb at 1.82 Å, 2 Ca at 2.29–2.38 Å, 1 Na at 2.43 Å
O ×2 at 0.9350 0.6208 0.7212; neighbours 1 Nb at 1.82 Å, 1 Ca at 2.28 Å, 2 Na at 2.48–2.58 Å
O ×2 at 0.5436 0.6173 0.7439; neighbours 1 Nb at 1.98 Å, 1 Zr at 2.05 Å, 1 Ca at 2.48 Å, 1 Na at 2.54 Å
O ×2 at 0.5224 0.1710 0.7899; neighbours 1 Si at 1.60 Å, 3 Ca at 2.33–2.57 Å
O ×2 at 0.7089 0.8768 0.7323; neighbours 1 Si at 1.63 Å, 1 Zr at 2.08 Å, 1 Ca at 2.53 Å
O ×2 at 0.9818 0.6378 0.2132; neighbours 1 Si at 1.60 Å, 2 Ca at 2.29–2.36 Å, 1 Na at 2.98 Å
O ×2 at 0.4106 0.7188 0.9636; neighbours 1 Si at 1.63 Å, 1 Zr at 2.06 Å, 2 Ca at 2.63 Å
O ×2 at 0.8193 0.7373 0.9740; neighbours 1 Si at 1.64 Å, 1 Zr at 2.07 Å, 1 Na at 2.48 Å, 1 Ca at 2.57 Å
O ×2 at 0.5722 0.9649 0.9592; neighbours 1 Si at 1.61 Å, 1 Zr at 2.16 Å, 1 Ca at 2.41 Å, 1 Na at 2.80 Å
O ×2 at 0.1520 0.9711 0.9909; neighbours 1 Si at 1.61 Å, 2 Ca at 2.28 Å, 1 Na at 2.51 Å
O ×2 at 0.2716 0.8376 0.7227; neighbours 1 Si at 1.63 Å, 1 Zr at 2.09 Å, 1 Ca at 2.44 Å, 1 Na at 2.96 Å
O ×2 at 0.3792 0.2347 0.4902; neighbours 1 Si at 1.62 Å, 1 Nb at 2.26 Å, 2 Ca at 2.46–2.57 Å
O ×2 at 0.8848 0.2391 0.5182; neighbours 1 Si at 1.59 Å, 1 Na at 2.27 Å, 2 Ca at 2.29–2.35 Å
O ×2 at 0.4190 0.5000 0.4963; neighbours 1 Si at 1.61 Å, 1 Nb at 2.15 Å, 1 Ca at 2.37 Å, 1 Na at 2.57 Å
O ×2 at 0.7970 0.4979 0.4812; neighbours 1 Si at 1.62 Å, 1 Nb at 2.09 Å, 1 Ca at 2.39 Å, 1 Na at 2.85 Å
F ×2 at 0.7572 0.8884 0.2603; neighbours 2 Na at 2.19–2.27 Å, 2 Ca at 2.24–2.28 Å
Volume 379.8 Å³ per formula unit, formation energy −99.77 eV per formula unit

---

### LiFeSiO4
Space group P1 (No. 1), 84 atoms in the conventional cell
Cell: a = 10.543 Å, b = 10.671 Å, c = 11.597 Å, α = 90.15 °, β = 90.05 °, γ = 119.55 °
Li: neighbours 4 O at 1.91–2.34 Å
Fe: neighbours 4 O at 1.80–1.93 Å
Si: neighbours 4 O at 1.58–1.67 Å
O: neighbours 1 Si at 1.58–1.67 Å, 1 Fe at 1.80–1.93 Å, 0 to 3 Li at 1.91–2.34 Å
Volume 94.6 Å³ per formula unit, formation energy −16.92 eV per formula unit

## Crystal structures (±0.05 eV/atom)

Mn5As4
Space group Cmc2_1 (No. 36), 36 atoms in the conventional cell
Cell: a = 3.675 Å, b = 13.394 Å, c = 12.164 Å
Mn ×4 at 0.5000 0.0235 0.2926; neighbours 5 As at 2.52–2.57 Å, 8 Mn at 2.78–3.68 Å
Mn ×4 at 0.5000 0.1686 0.8802; neighbours 6 As at 2.56–2.71 Å, 9 Mn at 2.78–3.75 Å
Mn ×4 at 0.5000 0.3688 0.0153; neighbours 6 As at 2.57–2.71 Å, 7 Mn at 2.83–3.68 Å
Mn ×4 at 0.5000 0.4419 0.6193; neighbours 5 As at 2.47–2.59 Å, 9 Mn at 2.83–3.75 Å
Mn ×4 at 0.0000 0.2833 0.6783; neighbours 5 As at 2.55–2.62 Å, 9 Mn at 2.84–3.68 Å
As ×4 at 0.5000 0.0036 0.9972; neighbours 6 Mn at 2.47–2.63 Å
As ×4 at 0.5000 0.2710 0.5259; neighbours 7 Mn at 2.56–2.68 Å
As ×4 at 0.5000 0.3474 0.8050; neighbours 7 Mn at 2.53–2.59 Å
As ×4 at 0.0000 0.1000 0.7352; neighbours 7 Mn at 2.54–2.71 Å
Volume 149.7 Å³ per formula unit, formation energy -0.315 eV/atom

ZnBi4O8
Space group Cm (No. 8), 26 atoms in the conventional cell
Cell: a = 12.912 Å, b = 3.365 Å, c = 10.460 Å, β = 115.62 °
Zn ×2 at 0.6950 0.0000 0.1967; neighbours 6 O at 2.04–2.31 Å
Bi ×2 at 0.8751 0.5000 0.1231; neighbours 6 O at 2.07–2.18 Å
Bi ×2 at 0.8822 0.0000 0.5315; neighbours 7 O at 2.12–2.89 Å
Bi ×2 at 0.1218 0.0000 0.4399; neighbours 7 O at 2.09–2.92 Å
Bi ×2 at 0.1206 0.5000 0.8260; neighbours 6 O at 2.13–2.88 Å
O ×2 at 0.1276 0.0000 0.7056; neighbours 4 Bi at 2.13–2.89 Å
O ×2 at 0.0525 0.5000 0.2333; neighbours 1 Zn at 2.04 Å, 3 Bi at 2.07–2.57 Å
O ×2 at 0.9366 0.5000 0.6831; neighbours 3 Bi at 2.19–2.21 Å
O ×2 at 0.8756 0.0000 0.2554; neighbours 1 Zn at 2.14 Å, 4 Bi at 2.18–2.92 Å
O ×2 at 0.3530 0.5000 0.9849; neighbours 3 Bi at 2.16–2.73 Å
O ×2 at 0.7472 0.5000 0.3637; neighbours 3 Bi at 2.09–2.51 Å, 2 Zn at 2.31 Å
O ×2 at 0.6994 0.5000 0.0733; neighbours 3 Bi at 2.10–2.88 Å, 2 Zn at 2.14 Å
O ×2 at 0.2291 0.5000 0.5597; neighbours 3 Bi at 2.12–2.19 Å
Volume 204.9 Å³ per formula unit, formation energy -1.058 eV/atom

## Crystal structures (±5 kJ/mol per atom)

Li17Mn4As8
Space group P1 (No. 1), 29 atoms in the conventional cell
Cell: a = 6.097 Å, b = 8.554 Å, c = 8.589 Å, α = 90.56 °, β = 90.01 °, γ = 90.01 °
Li ×1 at 0.0522 0.8691 0.8390; neighbours 3 As at 2.50–2.56 Å, 5 Li at 2.67–2.76 Å, 1 Mn at 2.85 Å
Li ×1 at 0.5003 0.8828 0.8829; neighbours 7 Li at 2.58–3.10 Å, 4 As at 2.59–2.69 Å, 1 Mn at 3.00 Å
Li ×1 at 0.0341 0.6242 0.6337; neighbours 4 As at 2.59–2.74 Å, 7 Li at 2.71–2.85 Å
Li ×1 at 0.4792 0.6255 0.6343; neighbours 4 As at 2.56–2.68 Å, 5 Li at 2.71–3.06 Å, 2 Mn at 3.03 Å
Li ×1 at 0.0157 0.8659 0.4080; neighbours 4 As at 2.54–2.81 Å, 5 Li at 2.62–3.11 Å, 3 Mn at 2.94–3.13 Å
Li ×1 at 0.7556 0.6086 0.3744; neighbours 7 Li at 2.59–2.80 Å, 1 Mn at 2.79 Å, 4 As at 2.88–3.04 Å
Li ×1 at 0.1824 0.9196 0.1325; neighbours 8 Li at 2.61–3.13 Å, 3 As at 2.65–2.84 Å, 1 Mn at 2.98 Å
Li ×1 at 0.0203 0.6249 0.1345; neighbours 4 As at 2.56–2.67 Å, 7 Li at 2.62–3.11 Å
Li ×1 at 0.0472 0.3818 0.4244; neighbours 3 As at 2.51–2.56 Å, 5 Li at 2.66–2.78 Å, 1 Mn at 2.86 Å
Li ×1 at 0.4991 0.3679 0.3854; neighbours 4 As at 2.58–2.70 Å, 7 Li at 2.59–3.10 Å, 1 Mn at 2.99 Å
Li ×1 at 0.4867 0.6251 0.1339; neighbours 4 As at 2.51–2.67 Å, 7 Li at 2.64–3.13 Å, 2 Mn at 3.08 Å
Li ×1 at 0.1830 0.3298 0.1343; neighbours 8 Li at 2.60–3.13 Å, 3 As at 2.65–2.83 Å, 1 Mn at 2.98 Å
Li ×1 at 0.7587 0.6437 0.8940; neighbours 7 Li at 2.58–2.81 Å, 1 Mn at 2.80 Å, 5 As at 2.86–3.07 Å
Li ×1 at 0.8434 0.1199 0.9668; neighbours 7 Li at 2.54–3.09 Å, 3 As at 2.60–2.65 Å, 2 Mn at 3.01–3.09 Å
Li ×1 at 0.4991 0.1251 0.1340; neighbours 6 Li at 2.54–2.98 Å, 4 As at 2.63–2.66 Å, 2 Mn at 3.06 Å
Li ×1 at 0.0151 0.3845 0.8603; neighbours 4 As at 2.54–2.81 Å, 5 Li at 2.61–3.11 Å, 3 Mn at 2.93–3.12 Å
Li ×1 at 0.8431 0.1293 0.3007; neighbours 7 Li at 2.54–3.09 Å, 3 As at 2.59–2.65 Å, 2 Mn at 3.01–3.08 Å
Mn ×1 at 0.5029 0.8795 0.3910; neighbours 4 As at 2.58–2.65 Å, 8 Li at 2.79–3.13 Å, 1 Mn at 2.95 Å
Mn ×1 at 0.5037 0.3716 0.8771; neighbours 4 As at 2.58–2.65 Å, 8 Li at 2.80–3.12 Å, 1 Mn at 2.95 Å
Mn ×1 at 0.9970 0.1258 0.6336; neighbours 4 As at 2.63 Å, 6 Li at 2.85–3.01 Å, 2 Mn at 2.98–3.12 Å
Mn ×1 at 0.5083 0.1254 0.6338; neighbours 4 As at 2.62–2.65 Å, 4 Mn at 2.95–3.12 Å, 2 Li at 2.99 Å
As ×1 at 0.7509 0.8724 0.6372; neighbours 6 Li at 2.53–2.96 Å, 3 Mn at 2.60–2.64 Å
As ×1 at 0.7537 0.8727 0.1393; neighbours 10 Li at 2.64–3.04 Å, 1 Mn at 2.65 Å
As ×1 at 0.2613 0.6280 0.3790; neighbours 8 Li at 2.51–3.02 Å, 1 Mn at 2.61 Å
As ×1 at 0.2608 0.6225 0.8893; neighbours 9 Li at 2.50–3.07 Å, 1 Mn at 2.61 Å
As ×1 at 0.7541 0.3773 0.1291; neighbours 10 Li at 2.65–3.06 Å, 1 Mn at 2.65 Å
As ×1 at 0.2522 0.1284 0.8824; neighbours 7 Li at 2.56–2.84 Å, 3 Mn at 2.58–2.65 Å
As ×1 at 0.7506 0.3786 0.6307; neighbours 6 Li at 2.53–2.97 Å, 3 Mn at 2.60–2.63 Å
As ×1 at 0.2516 0.1225 0.3852; neighbours 7 Li at 2.56–2.83 Å, 3 Mn at 2.58–2.65 Å
Volume 448.0 Å³ per formula unit, formation energy -1987 kJ/mol

TbRh2Pb
Space group Fm-3m (No. 225), 16 atoms in the conventional cell
Cell: a = 6.632 Å
Tb ×4 at 0.5000 0.5000 0.5000; neighbours 8 Rh at 2.87 Å, 6 Pb at 3.32 Å, 12 Tb at 4.69 Å
Rh ×8 at 0.2500 0.2500 0.7500; neighbours 4 Tb at 2.87 Å, 4 Pb at 2.87 Å, 6 Rh at 3.32 Å
Pb ×4 at 0.0000 0.0000 0.0000; neighbours 8 Rh at 2.87 Å, 6 Tb at 3.32 Å
Volume 72.9 Å³ per formula unit, formation energy -245 kJ/mol

CaMnO3
Space group Pnma (No. 62), 20 atoms in the conventional cell
Cell: a = 5.276 Å, b = 7.420 Å, c = 5.237 Å
Ca ×4 at 0.5396 0.2500 0.5073; neighbours 10 O at 2.30–2.96 Å
Mn ×4 at 0.5000 0.0000 0.0000; neighbours 6 O at 1.89 Å
O ×4 at 0.9872 0.2500 0.4295; neighbours 2 Mn at 1.89 Å, 4 Ca at 2.30–2.96 Å
O ×8 at 0.7894 0.0365 0.7903; neighbours 2 Mn at 1.90 Å, 3 Ca at 2.32–2.57 Å
Volume 51.3 Å³ per formula unit, formation energy -1225 kJ/mol

In2Mo15Se19
Space group C2/c (No. 15), 144 atoms in the conventional cell
Cell: a = 16.761 Å, b = 9.549 Å, c = 20.055 Å, β = 106.11 °
In ×8 at 0.3588 0.2533 0.3327; neighbours 5 Se at 3.13–3.63 Å
Mo ×8 at 0.3447 0.3461 0.0598; neighbours 5 Se at 2.52–2.59 Å, 4 Mo at 2.64–2.79 Å
Mo ×8 at 0.2792 0.0936 0.0578; neighbours 5 Se at 2.55–2.61 Å, 4 Mo at 2.64–2.76 Å
Mo ×8 at 0.1842 0.3146 0.0606; neighbours 5 Se at 2.52–2.58 Å, 4 Mo at 2.65–2.79 Å
Mo ×8 at 0.0430 0.8200 0.6318; neighbours 5 Se at 2.53–2.71 Å, 4 Mo at 2.64–2.80 Å
Mo ×8 at 0.9554 0.5897 0.6321; neighbours 5 Se at 2.53–2.70 Å, 4 Mo at 2.64–2.79 Å
Mo ×8 at 0.8850 0.8378 0.6319; neighbours 5 Se at 2.53–2.71 Å, 4 Mo at 2.65–2.79 Å
Mo ×4 at 0.0000 0.9107 0.7500; neighbours 4 Se at 2.53–2.59 Å, 6 Mo at 2.67–2.80 Å
Mo ×8 at 0.0797 0.6686 0.7503; neighbours 4 Se at 2.53–2.59 Å, 6 Mo at 2.67–2.79 Å
Se ×8 at 0.4296 0.1266 0.0476; neighbours 4 Mo at 2.52–2.63 Å
Se ×8 at 0.1222 0.0663 0.0489; neighbours 4 Mo at 2.54–2.63 Å
Se ×8 at 0.2463 0.5586 0.0504; neighbours 4 Mo at 2.55–2.64 Å
Se ×8 at 0.9808 0.0611 0.6429; neighbours 4 Mo at 2.53–2.64 Å, 1 In at 3.14 Å
Se ×8 at 0.1111 0.5685 0.6437; neighbours 4 Mo at 2.53–2.64 Å, 1 In at 3.13 Å
Se ×8 at 0.3025 0.1162 0.6430; neighbours 4 Mo at 2.53–2.64 Å, 1 In at 3.14 Å
Se ×4 at 0.0000 0.4366 0.7500; neighbours 4 Mo at 2.59–2.70 Å
Se ×8 at 0.3456 0.4056 0.7500; neighbours 4 Mo at 2.59–2.71 Å, 1 In at 3.63 Å
Se ×8 at 0.3042 0.2556 0.1641; neighbours 3 Mo at 2.52–2.57 Å, 1 In at 3.25 Å
Se ×8 at 0.9261 0.7493 0.5271; neighbours 3 Mo at 2.53 Å
Volume 770.9 Å³ per formula unit, formation energy -1918 kJ/mol